Crystal structure (calculated, machine-learned potential, ±1.2 kcal/mol per atom)

ZrWAl
Space group F-43m (No. 216), 12 atoms in the conventional cell
Cell: a = 6.320 Å
Zr ×4; neighbours 4 W at 2.74 Å, 6 Al at 3.16 Å
Al ×4; neighbours 4 W at 2.74 Å, 6 Zr at 3.16 Å
W ×4; neighbours 4 Zr at 2.74 Å, 4 Al at 2.74 Å
Volume 63.1 Å³ per formula unit, formation energy 59 kcal/mol
Same arrangement of atoms: VRuSb, NbPtIn, FePtSb, NaScSn

---

Crystal structures (±0.05 eV per atom)

ZrW2
Space group Fd-3m (No. 227), 24 atoms in the conventional cell, origin choice 2
Cell: a = 7.606 Å
Zr ×8 at 0.6250 0.6250 0.1250; neighbours 12 W at 3.15 Å, 4 Zr at 3.29 Å
W ×16 at 0.2500 0.0000 0.7500; neighbours 6 W at 2.69 Å, 6 Zr at 3.15 Å
Volume 55.0 Å³ per formula unit, formation energy -0.35 eV per formula unit

RbCu3TiSe4
Space group P-43m (No. 215), 9 atoms in the conventional cell
Cell: a = 6.142 Å
Rb ×1 at 0.0000 0.0000 0.0000; neighbours 4 Se at 2.98 Å
Ti ×1 at 0.5000 0.5000 0.5000; neighbours 4 Se at 2.34 Å
Cu ×3 at 0.5000 0.0000 0.5000; neighbours 4 Se at 2.57 Å
Se ×4 at 0.7201 0.7201 0.7201; neighbours 1 Ti at 2.34 Å, 3 Cu at 2.57 Å, 1 Rb at 2.98 Å
Volume 231.8 Å³ per formula unit, formation energy -6.63 eV per formula unit

MgTi2V2O6
Space group R-3 (No. 148), 33 atoms in the conventional cell
Cell: a = 5.101 Å, c = 14.991 Å
Mg ×3 at 0.3333 0.6667 0.1667; neighbours 6 O at 2.02 Å
Ti ×6 at 0.6667 0.3333 0.1795; neighbours 6 O at 2.02–2.13 Å, 1 V at 2.62 Å
V ×6 at 0.6667 0.3333 0.0050; neighbours 6 O at 2.09–2.19 Å, 1 Ti at 2.62 Å
O ×18 at 0.3160 0.3319 0.2432; neighbours 1 Mg at 2.02 Å, 2 Ti at 2.02–2.13 Å, 2 V at 2.09–2.19 Å
Volume 112.6 Å³ per formula unit, formation energy -29.23 eV per formula unit

KLiP2O6
Space group C2/c (No. 15), 160 atoms in the conventional cell
Cell: a = 13.607 Å, b = 13.725 Å, c = 11.768 Å, β = 90.39 °
K ×8 at 0.3453 0.8764 0.4574; neighbours 9 O at 2.73–3.37 Å
K ×8 at 0.1271 0.8744 0.9700; neighbours 8 O at 2.68–3.06 Å
Li ×8 at 0.3069 0.0799 0.6274; neighbours 4 O at 1.90–1.98 Å
Li ×8 at 0.4312 0.3128 0.0656; neighbours 4 O at 1.88–1.93 Å
P ×4 at 0.5000 0.0219 0.7500; neighbours 4 O at 1.48–1.61 Å
P ×4 at 0.5000 0.4633 0.2500; neighbours 4 O at 1.48–1.60 Å
P ×8 at 0.5794 0.8699 0.5989; neighbours 4 O at 1.48–1.61 Å
P ×8 at 0.2921 0.2401 0.2508; neighbours 4 O at 1.48–1.60 Å
P ×8 at 0.8504 0.9034 0.8355; neighbours 4 O at 1.48–1.61 Å
O ×8 at 0.9084 0.0362 0.2406; neighbours 2 P at 1.60 Å, 1 K at 2.80 Å
O ×8 at 0.4975 0.9503 0.8580; neighbours 2 P at 1.61 Å, 2 K at 3.20–3.37 Å
O ×8 at 0.3814 0.1690 0.2808; neighbours 2 P at 1.60 Å
O ×8 at 0.6920 0.7280 0.8685; neighbours 1 P at 1.49 Å, 1 Li at 1.93 Å, 2 K at 2.73–2.94 Å
O ×8 at 0.5945 0.0748 0.7577; neighbours 1 P at 1.48 Å, 1 Li at 1.90 Å, 1 K at 2.75 Å
O ×8 at 0.2221 0.8112 0.1565; neighbours 1 P at 1.48 Å, 1 Li at 1.92 Å, 1 K at 2.68 Å
O ×8 at 0.4973 0.4115 0.3599; neighbours 1 P at 1.48 Å, 1 Li at 1.88 Å, 1 K at 2.68 Å
O ×8 at 0.4197 0.3497 0.9098; neighbours 1 P at 1.48 Å, 1 Li at 1.91 Å, 2 K at 2.92–3.31 Å
O ×8 at 0.3393 0.9176 0.9638; neighbours 1 P at 1.49 Å, 1 Li at 1.98 Å, 2 K at 2.83–2.95 Å
O ×8 at 0.7744 0.9653 0.8891; neighbours 1 P at 1.48 Å, 1 Li at 1.93 Å, 2 K at 2.73–3.06 Å
O ×8 at 0.8012 0.8305 0.7449; neighbours 2 P at 1.60 Å, 1 K at 2.78 Å
O ×8 at 0.5204 0.2057 0.0401; neighbours 1 P at 1.48 Å, 1 Li at 1.93 Å, 2 K at 2.80–2.86 Å
Volume 137.4 Å³ per formula unit, formation energy -25.84 eV per formula unit

LaCuGe
Space group P-6m2 (No. 187), 3 atoms in the conventional cell
Cell: a = 4.230 Å, c = 4.201 Å
La ×1 at 0.3333 0.6667 0.0000; neighbours 6 Ge at 3.22 Å, 6 Cu at 3.22 Å, 8 La at 4.20–4.23 Å
Cu ×1 at 0.6667 0.3333 0.5000; neighbours 3 Ge at 2.44 Å, 6 La at 3.22 Å
Ge ×1 at 0.0000 0.0000 0.5000; neighbours 3 Cu at 2.44 Å, 6 La at 3.22 Å
Volume 65.1 Å³ per formula unit, formation energy -2.11 eV per formula unit

Na2CuCAsO7
Space group P2_1/m (No. 11), 24 atoms in the conventional cell
Cell: a = 5.167 Å, b = 6.533 Å, c = 8.934 Å, β = 91.37 °
Na ×4 at 0.2365 0.5088 0.7646; neighbours 7 O at 2.25–3.03 Å
Cu ×2 at 0.7884 0.2500 0.6529; neighbours 6 O at 1.96–2.04 Å
As ×2 at 0.7084 0.7500 0.5759; neighbours 4 O at 1.67–1.70 Å
C ×2 at 0.7193 0.2500 0.9236; neighbours 3 O at 1.24–1.30 Å
O ×2 at 0.3172 0.7500 0.9402; neighbours 1 C at 1.24 Å, 2 Na at 2.25 Å
O ×2 at 0.9462 0.2500 0.8650; neighbours 1 C at 1.30 Å, 1 Cu at 2.04 Å, 2 Na at 2.44 Å
O ×2 at 0.5331 0.2500 0.8232; neighbours 1 C at 1.30 Å, 1 Cu at 2.04 Å, 2 Na at 2.33 Å
O ×4 at 0.7990 0.9527 0.6801; neighbours 1 As at 1.68 Å, 1 Cu at 1.96 Å, 2 Na at 2.38–3.03 Å
O ×2 at 0.1572 0.2500 0.5925; neighbours 1 As at 1.67 Å, 1 Cu at 1.99 Å, 2 Na at 2.32 Å
O ×2 at 0.3812 0.7500 0.5508; neighbours 1 As at 1.70 Å, 1 Cu at 2.00 Å, 2 Na at 2.60 Å
Volume 150.7 Å³ per formula unit, formation energy -18.10 eV per formula unit

Na5Hf2Ta2Si5PO24
Space group P1 (No. 1), 117 atoms in the conventional cell
Cell: a = 8.934 Å, b = 8.946 Å, c = 22.154 Å, α = 89.82 °, β = 89.90 °, γ = 60.06 °
Na: neighbours 6 to 8 O at 2.32–3.05 Å
Hf: neighbours 6 O at 1.98–2.20 Å
Ta: neighbours 6 O at 1.88–2.08 Å
Si: neighbours 4 O at 1.58–1.67 Å
P: neighbours 4 O at 1.50–1.56 Å
O: neighbours 0 to 1 Si at 1.58–1.67 Å, 0 to 1 Hf at 1.98–2.20 Å, 0 to 3 Na at 2.32–3.05 Å, 0 to 1 Ta at 1.88–2.08 Å, 0 to 1 P at 1.50–1.56 Å
Volume 511.4 Å³ per formula unit, formation energy -118.91 eV per formula unit

K3B6BrO10
Space group R3m (No. 160), 60 atoms in the conventional cell
Cell: a = 10.059 Å, c = 8.796 Å
K ×9 at 0.9712 0.4856 0.5562; neighbours 6 O at 2.77–2.82 Å, 2 Br at 3.29–3.31 Å
B ×9 at 0.4923 0.2462 0.8884; neighbours 4 O at 1.45–1.52 Å
B ×9 at 0.5162 0.4838 0.0034; neighbours 3 O at 1.36 Å
Br ×3 at 0.6667 0.3333 0.3352; neighbours 6 K at 3.29–3.31 Å
O ×9 at 0.7768 0.5536 0.7301; neighbours 2 B at 1.37–1.45 Å, 2 K at 2.82 Å
O ×3 at 0.6667 0.3333 0.8970; neighbours 3 B at 1.52 Å
O ×18 at 0.4319 0.0994 0.9670; neighbours 2 B at 1.36–1.46 Å, 2 K at 2.77 Å
Volume 256.9 Å³ per formula unit, formation energy -53.09 eV per formula unit